Polymorphs of Na6CaZr3Si2P4O24 (calculated, machine-learned potential, ±6 kcal/mol)

a) P1, 527.6 Å³ per formula unit, energy above the lowest 1.8 kcal/mol; a = 9.010 Å, b = 9.037 Å, c = 9.048 Å, α = 60.3 °, β = 60.4 °, γ = 61.0 °
   Na: 6 to 8 O at 2.28–2.98 Å
   Ca: 6 O at 2.23–2.44 Å
   Zr: 6 O at 1.95–2.19 Å
   Si: 4 O at 1.58–1.66 Å
   P: 4 O at 1.50–1.55 Å
   O: 0 to 1 Si at 1.58–1.66 Å, 0 to 1 Zr at 1.95–2.19 Å, 0 to 3 Na at 2.28–2.98 Å, 0 to 1 P at 1.50–1.55 Å, 0 to 1 Ca at 2.23–2.44 Å

b) P1, 533.2 Å³ per formula unit, energy above the lowest 0.0 kcal/mol; a = 9.045 Å, b = 9.063 Å, c = 22.507 Å, α = 90.1 °, β = 90.5 °, γ = 119.9 °
   Na: 5 to 8 O at 2.26–3.00 Å
   Ca: 6 O at 2.19–2.47 Å
   Zr: 6 O at 1.98–2.26 Å
   Si: 4 O at 1.57–1.66 Å
   P: 4 O at 1.50–1.57 Å
   O: 0 to 1 P at 1.50–1.57 Å, 0 to 1 Ca at 2.19–2.47 Å, 0 to 3 Na at 2.26–3.00 Å, 0 to 1 Zr at 1.98–2.26 Å, 0 to 1 Si at 1.57–1.66 Å

Polymorphs of Na6Ga3TaSi2P4O24 (±30 kJ/mol)

a) P1, 471.1 Å³ per formula unit, relative energy 0.0 kJ/mol
   Na: 6 to 9 O at 2.26–3.04 Å
   Ta: 6 O at 1.86–2.11 Å
   Ga: 6 O at 1.83–2.28 Å
   Si: 4 O at 1.57–1.70 Å
   P: 4 O at 1.50–1.58 Å
   O: 0 to 1 Si at 1.57–1.70 Å, 0 to 1 Ga at 1.83–2.28 Å, 0 to 3 Na at 2.26–3.04 Å, 0 to 1 P at 1.50–1.58 Å, 0 to 1 Ta at 1.86–2.11 Å
b) P1, 470.6 Å³ per formula unit, relative energy 4.1 kJ/mol
   Na: 6 to 8 O at 2.26–2.93 Å
   Ta: 6 O at 1.88–2.05 Å
   Ga: 6 O at 1.88–2.24 Å
   Si: 4 O at 1.59–1.69 Å
   P: 4 O at 1.50–1.59 Å
   O: 0 to 1 P at 1.50–1.59 Å, 0 to 1 Ga at 1.88–2.24 Å, 0 to 3 Na at 2.26–2.93 Å, 0 to 1 Si at 1.59–1.69 Å, 0 to 1 Ta at 1.88–2.05 Å

Polymorphs of Na6GaNb3Si6O24

a) P1, 496.8 Å³ per formula unit, energy above the lowest 4.9 kJ/mol; a = 8.870 Å, b = 8.872 Å, c = 8.884 Å, α = 119.5 °, β = 90.5 °, γ = 119.9 °
   Na: 6 to 8 O at 2.27–3.00 Å
   Nb: 6 O at 1.87–2.07 Å
   Ga: 6 O at 1.90–2.10 Å
   Si: 4 O at 1.58–1.65 Å
   O: 1 Si at 1.58–1.65 Å, 0 to 1 Nb at 1.87–2.07 Å, 0 to 3 Na at 2.27–3.00 Å, 0 to 1 Ga at 1.90–2.10 Å

b) P1, 497.4 Å³ per formula unit, energy above the lowest 0.0 kJ/mol; a = 8.891 Å, b = 8.894 Å, c = 21.787 Å, α = 89.9 °, β = 89.9 °, γ = 60.0 °
   Na: 6 to 8 O at 2.32–3.05 Å
   Nb: 6 O at 1.87–2.06 Å
   Ga: 6 O at 1.90–2.07 Å
   Si: 4 O at 1.58–1.66 Å
   O: 1 Si at 1.58–1.66 Å, 0 to 1 Ga at 1.90–2.07 Å, 0 to 3 Na at 2.32–3.05 Å, 0 to 1 Nb at 1.87–2.06 Å